## Crystal structures (computed, machine-learned potential, ±6 kJ/mol per atom)

### Mg2Si3
Space group P-1 (No. 2), 20 atoms in the conventional cell
Cell: a = 3.874 Å, b = 6.173 Å, c = 17.584 Å, α = 80.27 °, β = 86.70 °, γ = 76.78 °
Mg ×2 at 0.6821 0.2155 0.9804
Mg ×2 at 0.0942 0.7324 0.5137
Mg ×2 at 0.3917 0.2777 0.8104
Mg ×2 at 0.6338 0.7616 0.7186
Si ×2 at 0.0347 0.0033 0.7701
Si ×2 at 0.7973 0.3491 0.6840
Si ×2 at 0.4149 0.6119 0.8857
Si ×2 at 0.3135 0.3450 0.6057
Si ×2 at 0.5177 0.0177 0.4311
Si ×2 at 0.1744 0.1542 0.1057
Volume 100.9 Å³ per formula unit, formation energy 78 kJ/mol

---

### Ag4TeO5
Space group C2/c (No. 15), 80 atoms in the conventional cell
Cell: a = 16.116 Å, b = 6.101 Å, c = 11.325 Å, β = 106.43 °
Ag ×8 at 0.5583 0.7388 0.0166
Ag ×4 at 0.5000 0.4234 0.7500
Ag ×8 at 0.9076 0.6175 0.2498
Ag ×8 at 0.8022 0.8898 0.7687
Ag ×4 at 0.7500 0.2500 0.5000
Te ×8 at 0.8490 0.2678 0.0027
O ×8 at 0.7644 0.6259 0.5929
O ×8 at 0.6261 0.5184 0.3921
O ×8 at 0.9428 0.4239 0.1072
O ×8 at 0.8195 0.5123 0.8934
O ×8 at 0.9072 0.8642 0.3961
Volume 133.5 Å³ per formula unit, formation energy -562 kJ/mol

---

### FeP5O15
Space group P2_1/m (No. 11), 42 atoms in the conventional cell
Cell: a = 5.078 Å, b = 13.558 Å, c = 8.844 Å, β = 105.93 °
Fe ×2 at 0.5000 0.0000 0.0000
P ×4 at 0.9750 0.1404 0.9674
P ×4 at 0.0834 0.0737 0.6757
P ×2 at 0.9496 0.7500 0.5090
O ×4 at 0.8527 0.0207 0.5583
O ×2 at 0.0760 0.2500 0.9998
O ×4 at 0.9285 0.1318 0.7816
O ×2 at 0.9098 0.7500 0.6712
O ×4 at 0.2056 0.0760 0.0519
O ×4 at 0.2948 0.6265 0.0013
O ×4 at 0.3190 0.0179 0.7732
O ×4 at 0.2021 0.1614 0.5945
O ×2 at 0.7469 0.2500 0.4635
Volume 292.8 Å³ per formula unit, formation energy -4125 kJ/mol

---

### LiAc3
Space group Pm-3m (No. 221), 4 atoms in the conventional cell
Cell: a = 5.418 Å
Li ×1 at 0.0000 0.0000 0.0000
Ac ×3 at 0.5000 0.0000 0.5000
Volume 159.0 Å³ per formula unit, formation energy 63 kJ/mol

---

### KTcO2
Space group I4_1/amd (No. 141), 32 atoms in the conventional cell, origin choice 2
Cell: a = 6.495 Å, c = 10.978 Å
K ×8 at 0.0000 0.5000 0.0000
Tc ×8 at 0.5000 0.0000 0.0000
O ×16 at 0.6949 0.7500 0.9990
Volume 57.9 Å³ per formula unit, formation energy -459 kJ/mol

---

### BaMgMo4O8
Space group P-1 (No. 2), 14 atoms in the conventional cell
Cell: a = 5.249 Å, b = 5.434 Å, c = 6.827 Å, α = 84.95 °, β = 75.25 °, γ = 70.05 °
Ba ×1 at 0.0000 0.0000 0.0000
Mg ×1 at 0.0000 0.0000 0.5000
Mo ×2 at 0.5427 0.6393 0.2702
Mo ×2 at 0.2614 0.4052 0.2979
O ×2 at 0.6421 0.2706 0.3959
O ×2 at 0.3144 0.0043 0.2534
O ×2 at 0.9029 0.6933 0.3889
O ×2 at 0.7350 0.5935 0.9929
Volume 177.0 Å³ per formula unit, formation energy -2630 kJ/mol


## Crystal structures (±0.7 kcal/mol per atom)

### Ba2Mg4La6Ti3WO24
Space group P1 (No. 1), 80 atoms in the conventional cell
Cell: a = 5.554 Å, b = 5.564 Å, c = 38.034 Å, α = 94.05 °, β = 90.02 °, γ = 119.87 °
Ba: neighbours 12 O at 2.77–3.53 Å
La: neighbours 6 to 12 O at 2.34–3.24 Å
Mg: neighbours 6 O at 2.01–2.37 Å
Ti: neighbours 6 O at 1.91–2.07 Å
W: neighbours 6 O at 1.89–1.93 Å
O: neighbours 0 to 1 W at 1.89–1.93 Å, 0 to 2 Mg at 2.01–2.37 Å, 0 to 4 Ba at 2.77–3.53 Å, 0 to 4 La at 2.34–3.24 Å, 0 to 1 Ti at 1.91–2.07 Å
Volume 507.9 Å³ per formula unit, formation energy -3139 kcal/mol

### K9Mg3Nb5P8O40
Space group P1 (No. 1), 65 atoms in the conventional cell
Cell: a = 6.417 Å, b = 6.746 Å, c = 23.392 Å, α = 89.21 °, β = 89.98 °, γ = 82.36 °
K: neighbours 6 to 9 O at 2.54–3.52 Å
Mg: neighbours 5 O at 1.93–2.31 Å
Nb: neighbours 5 to 7 O at 1.73–2.29 Å
P: neighbours 3 to 4 O at 1.48–1.96 Å, 0 to 1 P at 2.22 Å
O: neighbours 0 to 2 Nb at 1.73–2.29 Å, 0 to 3 K at 2.54–3.52 Å, 0 to 2 P at 1.48–1.96 Å, 0 to 1 Mg at 1.93–2.31 Å, 0 to 1 O at 1.20–1.50 Å
Volume 1003.6 Å³ per formula unit, formation energy -3454 kcal/mol